## Crystal structures (computed, machine-learned potential, ±0.05 eV/atom)

### CsFe2F6
Space group Imma (No. 74), 36 atoms in the conventional cell
Cell: a = 7.270 Å, b = 7.439 Å, c = 10.434 Å
Cs ×4 at 0.5000 0.2500 0.6253; neighbours 18 F at 3.11–3.77 Å
Fe ×4 at 0.7500 0.7500 0.7500; neighbours 6 F at 1.99–2.06 Å
Fe ×4 at 0.0000 0.0000 0.5000; neighbours 6 F at 1.91–1.95 Å
F ×4 at 0.5000 0.7500 0.6728; neighbours 2 Fe at 1.99 Å, 3 Cs at 3.11–3.75 Å
F ×4 at 0.0000 0.2500 0.5567; neighbours 2 Fe at 1.95 Å, 3 Cs at 3.32–3.70 Å
F ×16 at 0.1886 0.0449 0.3759; neighbours 2 Fe at 1.91–2.06 Å, 3 Cs at 3.15–3.77 Å
Volume 141.1 Å³ per formula unit, formation energy -2.731 eV/atom

### Zn3Fe4W6O24
Space group P1 (No. 1), 37 atoms in the conventional cell
Cell: a = 7.331 Å, b = 7.834 Å, c = 9.121 Å, α = 104.00 °, β = 103.58 °, γ = 101.12 °
Zn ×1 at 0.0308 0.5154 0.5294; neighbours 5 O at 1.97–2.34 Å
Zn ×1 at 0.2565 0.3126 0.7250; neighbours 6 O at 1.96–2.27 Å
Zn ×1 at 0.7539 0.6846 0.2930; neighbours 5 O at 1.97–2.17 Å
Fe ×1 at 0.4014 0.9493 0.6173; neighbours 6 O at 1.97–2.34 Å
Fe ×1 at 0.6037 0.0545 0.3771; neighbours 6 O at 1.97–2.36 Å
Fe ×1 at 0.0663 0.2037 0.9998; neighbours 6 O at 1.98–2.24 Å
Fe ×1 at 0.9266 0.7938 0.0032; neighbours 6 O at 1.99–2.25 Å
W ×1 at 0.7626 0.3157 0.7269; neighbours 6 O at 1.74–2.26 Å
W ×1 at 0.2409 0.6847 0.2709; neighbours 6 O at 1.74–2.27 Å
W ×1 at 0.9164 0.9393 0.6417; neighbours 6 O at 1.84–2.26 Å
W ×1 at 0.4036 0.7725 0.9423; neighbours 5 O at 1.76–2.34 Å
W ×1 at 0.0884 0.0629 0.3629; neighbours 6 O at 1.84–2.26 Å
W ×1 at 0.5814 0.2243 0.0465; neighbours 5 O at 1.76–2.32 Å
O ×1 at 0.8779 0.6964 0.5247; neighbours 1 W at 1.87 Å, 2 Zn at 1.97–2.07 Å
O ×1 at 0.1368 0.3026 0.4852; neighbours 1 W at 1.85 Å, 2 Zn at 1.97–2.13 Å
O ×1 at 0.2661 0.5814 0.7722; neighbours 1 W at 1.80 Å, 2 Zn at 2.03–2.34 Å
O ×1 at 0.7012 0.4178 0.2111; neighbours 1 W at 1.76 Å, 1 Zn at 1.97 Å
O ×1 at 0.7735 0.3262 0.5334; neighbours 1 W at 1.81 Å, 1 Zn at 2.18 Å, 1 Fe at 2.19 Å
O ×1 at 0.2409 0.6792 0.4689; neighbours 1 W at 1.82 Å, 1 Zn at 2.07 Å, 1 Fe at 2.14 Å
O ×1 at 0.6759 0.0092 0.6207; neighbours 2 W at 1.93–2.26 Å, 2 Fe at 1.97–2.29 Å
O ×1 at 0.3270 0.9925 0.3768; neighbours 2 W at 1.92–2.27 Å, 2 Fe at 1.99–2.26 Å
O ×1 at 0.6255 0.7214 0.0132; neighbours 1 W at 1.76 Å, 1 Fe at 2.20 Å
O ×1 at 0.3574 0.2717 0.9655; neighbours 1 W at 1.78 Å, 1 Fe at 2.21 Å, 1 Zn at 2.27 Å
O ×1 at 0.4989 0.7325 0.2927; neighbours 1 W at 1.81 Å, 1 Zn at 1.98 Å, 1 Fe at 2.36 Å
O ×1 at 0.5040 0.2686 0.7015; neighbours 1 W at 1.81 Å, 1 Zn at 1.96 Å, 1 Fe at 2.34 Å
O ×1 at 0.1556 0.0212 0.6025; neighbours 2 W at 1.89–2.24 Å, 1 Fe at 1.97 Å, 1 Zn at 2.18 Å
O ×1 at 0.0303 0.0787 0.1595; neighbours 1 W at 1.84 Å, 2 Fe at 1.98–2.21 Å
O ×1 at 0.9644 0.9192 0.8432; neighbours 1 W at 1.84 Å, 2 Fe at 1.99–2.21 Å
O ×1 at 0.5533 0.0478 0.1436; neighbours 2 W at 1.82–2.34 Å, 1 Fe at 2.06 Å
O ×1 at 0.4340 0.9493 0.8473; neighbours 2 W at 1.81–2.32 Å, 1 Fe at 2.05 Å
O ×1 at 0.1492 0.4559 0.1612; neighbours 1 W at 1.74 Å, 1 Fe at 2.04 Å
O ×1 at 0.8543 0.5431 0.8415; neighbours 1 W at 1.74 Å, 1 Fe at 2.04 Å
O ×1 at 0.0013 0.2344 0.7738; neighbours 2 W at 1.96–2.22 Å, 1 Zn at 2.04 Å, 1 Fe at 2.09 Å
O ×1 at 0.9975 0.7625 0.2279; neighbours 2 W at 1.98–2.26 Å, 1 Zn at 2.04 Å, 1 Fe at 2.08 Å
O ×1 at 0.2345 0.7682 0.0601; neighbours 2 W at 1.82–2.17 Å, 1 Fe at 2.25 Å
O ×1 at 0.7602 0.2281 0.9381; neighbours 2 W at 1.82–2.20 Å, 1 Fe at 2.24 Å
O ×1 at 0.8477 0.9785 0.3994; neighbours 2 W at 1.90–2.26 Å, 1 Fe at 1.97 Å, 1 Zn at 2.17 Å
Volume 476.4 Å³ per formula unit, formation energy -1.928 eV/atom

### AgAl11O17
Space group Cmcm (No. 63), 116 atoms in the conventional cell
Cell: a = 5.575 Å, b = 9.663 Å, c = 22.494 Å
Al ×8 at 0.5000 0.3324 0.8940; neighbours 6 O at 1.80–2.02 Å
Al ×8 at 0.5000 0.1667 0.1756; neighbours 4 O at 1.68–1.78 Å
Al ×8 at 0.5000 0.1667 0.0248; neighbours 4 O at 1.79 Å
Al ×16 at 0.2515 0.0831 0.6071; neighbours 6 O at 1.79–2.03 Å
Al ×4 at 0.0000 0.0000 0.0000; neighbours 6 O at 1.88 Å
Ag ×4 at 0.5000 0.2153 0.7500; neighbours 4 O at 2.72 Å
O ×8 at 0.5000 0.3428 0.0502; neighbours 4 Al at 1.79–2.03 Å
O ×16 at 0.2563 0.2483 0.6461; neighbours 3 Al at 1.78–1.82 Å, 1 Ag at 2.72 Å
O ×4 at 0.5000 0.1744 0.2500; neighbours 2 Al at 1.68 Å
O ×8 at 0.5000 0.1664 0.5554; neighbours 4 Al at 1.80–1.98 Å
O ×16 at 0.2352 0.0790 0.0496; neighbours 4 Al at 1.79–2.03 Å
O ×8 at 0.0000 0.0006 0.1414; neighbours 3 Al at 1.79 Å
O ×8 at 0.5000 0.0012 0.6451; neighbours 3 Al at 1.76–1.81 Å
Volume 302.9 Å³ per formula unit, formation energy -3.279 eV/atom

### PdPt3F6
Space group P-1 (No. 2), 10 atoms in the conventional cell
Cell: a = 5.295 Å, b = 5.412 Å, c = 5.467 Å, α = 100.17 °, β = 104.86 °, γ = 103.09 °
Pd ×1 at 0.0000 0.0000 0.0000; neighbours 4 F at 2.10 Å
Pt ×1 at 0.5000 0.5000 0.5000; neighbours 4 F at 1.94–1.98 Å
Pt ×1 at 0.5000 0.5000 0.0000; neighbours 2 F at 1.96 Å
Pt ×1 at 0.0000 0.5000 0.0000; neighbours 2 F at 1.99 Å
F ×2 at 0.8319 0.3874 0.6133; neighbours 2 Pt at 1.98–1.99 Å
F ×2 at 0.7284 0.8611 0.6153; neighbours 1 Pt at 1.94 Å, 1 Pd at 2.11 Å
F ×2 at 0.3432 0.1187 0.8771; neighbours 1 Pt at 1.96 Å, 1 Pd at 2.10 Å
Volume 142.8 Å³ per formula unit, formation energy -0.791 eV/atom

### NaMg6CO8
Space group Cm (No. 8), 32 atoms in the conventional cell
Cell: a = 5.980 Å, b = 5.943 Å, c = 8.510 Å, β = 91.51 °
Na ×2 at 0.9994 0.0000 0.0023; neighbours 6 O at 2.11–2.50 Å
Mg ×2 at 0.4985 0.0000 0.9975; neighbours 6 O at 2.11–2.20 Å
Mg ×2 at 0.4906 0.0000 0.4945; neighbours 6 O at 2.03–2.17 Å
Mg ×4 at 0.2587 0.2530 0.2372; neighbours 6 O at 2.10–2.39 Å
Mg ×4 at 0.7398 0.7467 0.7585; neighbours 6 O at 1.95–2.18 Å
C ×2 at 0.9191 0.0000 0.5475; neighbours 3 O at 1.38–1.42 Å
O ×2 at 0.0168 0.0000 0.2569; neighbours 4 Mg at 2.10–2.13 Å, 1 Na at 2.17 Å
O ×2 at 0.9908 0.0000 0.7083; neighbours 1 C at 1.42 Å, 4 Mg at 2.13–2.18 Å, 1 Na at 2.50 Å
O ×2 at 0.5053 0.0000 0.2559; neighbours 6 Mg at 2.03–2.20 Å
O ×2 at 0.4907 0.0000 0.7388; neighbours 6 Mg at 2.08–2.20 Å
O ×4 at 0.7486 0.7503 0.9882; neighbours 4 Mg at 1.95–2.12 Å, 2 Na at 2.11 Å
O ×4 at 0.7974 0.8076 0.5152; neighbours 1 C at 1.38 Å, 4 Mg at 2.14–2.39 Å
Volume 151.2 Å³ per formula unit, formation energy -2.453 eV/atom

### WSi2
Space group I4/mmm (No. 139), 6 atoms in the conventional cell
Cell: a = 3.205 Å, c = 7.814 Å
Si ×4 at 0.5000 0.5000 0.8348; neighbours 5 Si at 2.58–2.62 Å, 5 W at 2.61 Å
W ×2 at 0.5000 0.5000 0.5000; neighbours 10 Si at 2.61 Å, 4 W at 3.20 Å
Volume 40.1 Å³ per formula unit, formation energy -0.295 eV/atom

### NiV5P6O24
Space group P1 (No. 1), 36 atoms in the conventional cell
Cell: a = 8.228 Å, b = 8.246 Å, c = 8.335 Å, α = 61.79 °, β = 61.83 °, γ = 62.17 °
V ×1 at 0.9998 0.9995 0.9998; neighbours 6 O at 2.00–2.10 Å, 1 V at 2.82 Å
V ×1 at 0.3528 0.3541 0.3558; neighbours 6 O at 1.81–2.02 Å, 1 V at 2.88 Å
V ×1 at 0.4990 0.4984 0.4976; neighbours 6 O at 2.04–2.12 Å, 1 V at 2.88 Å
V ×1 at 0.1428 0.1399 0.1402; neighbours 6 O at 1.91–2.05 Å, 1 V at 2.82 Å
V ×1 at 0.6408 0.6452 0.6421; neighbours 6 O at 1.90–2.07 Å
Ni ×1 at 0.8581 0.8563 0.8573; neighbours 6 O at 1.96–2.14 Å
P ×1 at 0.4559 0.0469 0.7493; neighbours 4 O at 1.48–1.58 Å
P ×1 at 0.7495 0.4551 0.0476; neighbours 4 O at 1.48–1.59 Å
P ×1 at 0.0476 0.7507 0.4569; neighbours 4 O at 1.48–1.58 Å
P ×1 at 0.9519 0.2481 0.5467; neighbours 4 O at 1.49–1.56 Å
P ×1 at 0.2494 0.5453 0.9547; neighbours 4 O at 1.50–1.56 Å
P ×1 at 0.5453 0.9542 0.2479; neighbours 4 O at 1.50–1.56 Å
O ×1 at 0.6786 0.4978 0.8920; neighbours 1 P at 1.50 Å, 1 V at 1.94 Å
O ×1 at 0.8912 0.6768 0.4967; neighbours 1 P at 1.51 Å, 1 V at 1.91 Å
O ×1 at 0.4986 0.8933 0.6731; neighbours 1 P at 1.51 Å, 1 V at 1.90 Å
O ×1 at 0.2484 0.0596 0.9022; neighbours 1 P at 1.57 Å, 2 V at 2.02–2.05 Å
O ×1 at 0.6074 0.0205 0.8153; neighbours 1 P at 1.48 Å, 1 Ni at 1.96 Å
O ×1 at 0.4302 0.2541 0.5903; neighbours 1 P at 1.58 Å, 2 V at 2.02–2.04 Å
O ×1 at 0.9031 0.2471 0.0647; neighbours 1 P at 1.57 Å, 2 V at 2.02–2.05 Å
O ×1 at 0.5889 0.4272 0.2536; neighbours 1 P at 1.59 Å, 2 V at 1.98–2.08 Å
O ×1 at 0.9975 0.1776 0.3911; neighbours 1 P at 1.49 Å, 1 V at 1.95 Å
O ×1 at 0.2549 0.5918 0.4291; neighbours 1 P at 1.58 Å, 2 V at 2.01–2.04 Å
O ×1 at 0.9465 0.1002 0.7469; neighbours 1 P at 1.53 Å, 1 V at 2.05 Å, 1 Ni at 2.10 Å
O ×1 at 0.1762 0.3900 0.9937; neighbours 1 P at 1.50 Å, 1 V at 1.91 Å
O ×1 at 0.8162 0.6057 0.0252; neighbours 1 P at 1.48 Å, 1 Ni at 1.96 Å
O ×1 at 0.0628 0.9051 0.2518; neighbours 1 P at 1.57 Å, 2 V at 1.99–2.10 Å
O ×1 at 0.7486 0.4060 0.5600; neighbours 1 P at 1.56 Å, 2 V at 2.05 Å
O ×1 at 0.0213 0.8150 0.6083; neighbours 1 P at 1.48 Å, 1 Ni at 1.96 Å
O ×1 at 0.4069 0.5601 0.7526; neighbours 1 P at 1.56 Å, 2 V at 2.01–2.12 Å
O ×1 at 0.1007 0.7480 0.9470; neighbours 1 P at 1.54 Å, 1 V at 2.02 Å, 1 Ni at 2.11 Å
O ×1 at 0.5562 0.7507 0.4040; neighbours 1 P at 1.56 Å, 2 V at 2.05–2.07 Å
O ×1 at 0.3931 0.9978 0.1703; neighbours 1 P at 1.50 Å, 1 V at 1.91 Å
O ×1 at 0.7489 0.9482 0.1003; neighbours 1 P at 1.54 Å, 1 V at 2.00 Å, 1 Ni at 2.14 Å
O ×1 at 0.4898 0.1110 0.3304; neighbours 1 P at 1.53 Å, 1 V at 1.84 Å
O ×1 at 0.1114 0.3325 0.4930; neighbours 1 P at 1.55 Å, 1 V at 1.81 Å
O ×1 at 0.3295 0.4903 0.1126; neighbours 1 P at 1.53 Å, 1 V at 1.85 Å
Volume 417.2 Å³ per formula unit, formation energy -2.448 eV/atom

### AlBi3Sb2O11
Space group Pc (No. 7), 68 atoms in the conventional cell
Cell: a = 9.370 Å, b = 9.419 Å, c = 13.260 Å, β = 134.83 °
Al ×2 at 0.6535 0.2441 0.7454; neighbours 6 O at 1.89–1.98 Å
Al ×2 at 0.1630 0.7487 0.9130; neighbours 6 O at 1.87–1.98 Å
Bi ×2 at 0.9738 0.5128 0.4818; neighbours 8 O at 2.30–2.70 Å
Bi ×2 at 0.4936 0.9844 0.0049; neighbours 8 O at 2.27–2.74 Å
Bi ×2 at 0.2625 0.1018 0.1276; neighbours 7 O at 2.13–2.84 Å
Bi ×2 at 0.4583 0.3615 0.3757; neighbours 6 O at 2.14–2.68 Å
Bi ×2 at 0.4859 0.4118 0.1263; neighbours 7 O at 2.14–2.88 Å
Bi ×2 at 0.7836 0.1380 0.3727; neighbours 7 O at 2.16–2.90 Å
Sb ×2 at 0.3466 0.2539 0.7455; neighbours 6 O at 1.95–2.01 Å
Sb ×2 at 0.8474 0.7517 0.5971; neighbours 6 O at 1.96–2.00 Å
Sb ×2 at 0.0016 0.5914 0.2525; neighbours 6 O at 1.95–2.00 Å
Sb ×2 at 0.0010 0.9091 0.2522; neighbours 6 O at 1.95–2.00 Å
O ×2 at 0.7015 0.3585 0.3517; neighbours 4 Bi at 2.16–2.51 Å
O ×2 at 0.5036 0.1513 0.1474; neighbours 4 Bi at 2.13–2.46 Å
O ×2 at 0.5027 0.1450 0.3542; neighbours 4 Bi at 2.14–2.47 Å
O ×2 at 0.2882 0.3474 0.1472; neighbours 4 Bi at 2.14–2.47 Å
O ×2 at 0.8600 0.2587 0.9557; neighbours 1 Sb at 1.96 Å, 1 Al at 1.98 Å, 1 Bi at 2.32 Å
O ×2 at 0.4472 0.2407 0.5379; neighbours 2 Al at 1.90–1.95 Å, 2 Bi at 2.27–2.50 Å
O ×2 at 0.5525 0.2523 0.9586; neighbours 2 Sb at 1.96–2.01 Å, 1 Bi at 2.74 Å
O ×2 at 0.1281 0.2531 0.5357; neighbours 1 Al at 1.87 Å, 1 Sb at 1.97 Å, 2 Bi at 2.54–2.67 Å
O ×2 at 0.1557 0.5412 0.9118; neighbours 1 Sb at 1.95 Å, 1 Al at 1.96 Å, 2 Bi at 2.50–2.60 Å
O ×2 at 0.1702 0.9587 0.9119; neighbours 1 Sb at 1.95 Å, 1 Al at 1.98 Å, 2 Bi at 2.34–2.69 Å
O ×2 at 0.8416 0.5392 0.5918; neighbours 2 Sb at 1.95–2.00 Å, 1 Bi at 2.50 Å
O ×2 at 0.8461 0.9614 0.5903; neighbours 2 Sb at 1.95–1.98 Å, 1 Bi at 2.68 Å
O ×2 at 0.2123 0.5870 0.2500; neighbours 2 Sb at 1.99 Å, 2 Bi at 2.68–2.70 Å
O ×2 at 0.7941 0.5973 0.2567; neighbours 1 Al at 1.93 Å, 1 Sb at 1.98 Å, 2 Bi at 2.30–2.71 Å
O ×2 at 0.2168 0.9071 0.2541; neighbours 2 Sb at 2.00 Å, 2 Bi at 2.58–2.71 Å
O ×2 at 0.7833 0.9095 0.2450; neighbours 1 Al at 1.89 Å, 1 Sb at 1.97 Å, 2 Bi at 2.41–2.74 Å
O ×2 at 0.1471 0.2570 0.2603; neighbours 1 Al at 1.92 Å, 1 Sb at 2.00 Å, 1 Bi at 2.35 Å
O ×2 at 0.8753 0.2420 0.2600; neighbours 1 Al at 1.92 Å, 1 Sb at 1.98 Å, 1 Bi at 2.40 Å
O ×2 at 0.1410 0.2495 0.8907; neighbours 2 Sb at 1.98 Å, 2 Bi at 2.84–2.88 Å
O ×2 at 0.8657 0.2505 0.6133; neighbours 2 Sb at 1.98 Å, 1 Bi at 2.90 Å
O ×2 at 0.5017 0.6116 0.2388; neighbours 1 Al at 1.92 Å, 1 Sb at 1.98 Å, 1 Bi at 2.34 Å
O ×2 at 0.4947 0.8888 0.2423; neighbours 1 Al at 1.92 Å, 1 Sb at 1.95 Å, 1 Bi at 2.53 Å
Volume 207.5 Å³ per formula unit, formation energy -1.766 eV/atom